# Relaxed crystal structure (calculated, ±3 kJ/mol per atom)

### FeBiO3
Space group R3m (No. 160), 15 atoms in the conventional cell
Cell: a = 5.599 Å, c = 7.060 Å
Fe ×3 at 0.3333 0.6667 0.6216; neighbours 6 O at 1.92–2.12 Å
Bi ×3 at 0.3333 0.6667 0.1967; neighbours 9 O at 2.16–2.92 Å
O ×9 at 0.0187 0.5094 0.4141; neighbours 2 Fe at 1.92–2.12 Å, 3 Bi at 2.16–2.92 Å
Volume 63.9 Å³ per formula unit, formation energy -688 kJ/mol
Same arrangement of atoms: BiVO3, CuBiO3, ZnBiO3, PbZrO3

# Relaxed crystal structures (±0.05 eV/atom)

SrMg2
Space group P-6m2 (No. 187), 6 atoms in the conventional cell
Cell: a = 3.812 Å, c = 16.115 Å
Sr ×2; neighbours 6 Mg at 3.62–3.64 Å, 6 Sr at 3.81 Å
Mg ×1; neighbours 6 Mg at 3.17 Å
Mg ×2; neighbours 3 Mg at 3.17 Å, 3 Sr at 3.62 Å
Mg ×1; neighbours 6 Sr at 3.64 Å
Volume 101.4 Å³ per formula unit, formation energy 0.175 eV/atom

La3AlCrS7
Space group P1 (No. 1), 24 atoms in the conventional cell
Cell: a = 5.973 Å, b = 10.164 Å, c = 10.179 Å, α = 119.65 °, β = 90.29 °, γ = 90.28 °
La ×1; neighbours 8 S at 2.86–3.43 Å
La ×1; neighbours 8 S at 2.85–3.41 Å
La ×1; neighbours 8 S at 2.86–3.25 Å
La ×1; neighbours 8 S at 2.86–3.50 Å
La ×1; neighbours 8 S at 2.85–3.23 Å
La ×1; neighbours 8 S at 2.87–3.51 Å
Al ×1; neighbours 4 S at 2.20–2.25 Å
Al ×1; neighbours 4 S at 2.20–2.25 Å
Cr ×1; neighbours 6 S at 2.49–2.69 Å
Cr ×1; neighbours 6 S at 2.48–2.69 Å
S ×1; neighbours 1 Al at 2.20 Å, 3 La at 2.91–2.93 Å
S ×1; neighbours 1 Al at 2.20 Å, 3 La at 2.92 Å
S ×1; neighbours 1 Al at 2.24 Å, 3 La at 2.86–3.00 Å
S ×1; neighbours 1 Al at 2.25 Å, 3 La at 2.87–2.98 Å
S ×1; neighbours 1 Al at 2.24 Å, 3 La at 2.86–2.99 Å
S ×1; neighbours 1 Al at 2.25 Å, 3 La at 2.86–2.98 Å
S ×1; neighbours 1 Al at 2.24 Å, 3 La at 2.85–3.01 Å
S ×1; neighbours 1 Al at 2.24 Å, 3 La at 2.85–2.99 Å
S ×1; neighbours 2 Cr at 2.50 Å, 4 La at 2.94–3.43 Å
S ×1; neighbours 2 Cr at 2.51 Å, 4 La at 2.93–3.41 Å
S ×1; neighbours 2 Cr at 2.50–2.69 Å, 4 La at 2.90–3.25 Å
S ×1; neighbours 2 Cr at 2.49–2.69 Å, 4 La at 2.91–3.50 Å
S ×1; neighbours 2 Cr at 2.49–2.69 Å, 4 La at 2.91–3.23 Å
S ×1; neighbours 2 Cr at 2.48–2.69 Å, 4 La at 2.92–3.51 Å
Volume 268.5 Å³ per formula unit, formation energy -2.005 eV/atom

SnP4O12
Space group C2/c (No. 15), 68 atoms in the conventional cell
Cell: a = 12.008 Å, b = 8.233 Å, c = 10.104 Å, β = 120.94 °
Sn ×4; neighbours 6 O at 1.98–2.04 Å
P ×8; neighbours 4 O at 1.45–1.61 Å
P ×8; neighbours 4 O at 1.49–1.57 Å
O ×8; neighbours 1 P at 1.45 Å
O ×8; neighbours 1 P at 1.49 Å, 1 Sn at 2.02 Å
O ×8; neighbours 2 P at 1.56–1.61 Å
O ×8; neighbours 2 P at 1.57–1.61 Å
O ×8; neighbours 1 P at 1.50 Å, 1 Sn at 1.98 Å
O ×8; neighbours 1 P at 1.49 Å, 1 Sn at 2.04 Å
Volume 214.2 Å³ per formula unit, formation energy -2.298 eV/atom

PdS3
Space group P-1 (No. 2), 4 atoms in the conventional cell
Cell: a = 3.525 Å, b = 3.625 Å, c = 5.634 Å, α = 88.23 °, β = 74.35 °, γ = 88.68 °
Pd ×1; neighbours 6 S at 2.34–2.56 Å
S ×2; neighbours 1 S at 1.99 Å, 1 Pd at 2.34 Å
S ×1; neighbours 4 Pd at 2.50–2.56 Å
Volume 69.3 Å³ per formula unit, formation energy 0.060 eV/atom

EuSnF7
Space group P2_1 (No. 4), 18 atoms in the conventional cell
Cell: a = 6.055 Å, b = 5.697 Å, c = 8.193 Å, β = 102.59 °
Eu ×2; neighbours 8 F at 2.21–2.40 Å
Sn ×2; neighbours 6 F at 1.94–1.96 Å
F ×2; neighbours 1 Sn at 1.95 Å, 1 Eu at 2.28 Å
F ×2; neighbours 2 Eu at 2.21–2.24 Å
F ×2; neighbours 1 Sn at 1.96 Å, 1 Eu at 2.33 Å
F ×2; neighbours 1 Sn at 1.94 Å, 1 Eu at 2.35 Å
F ×2; neighbours 1 Sn at 1.95 Å, 1 Eu at 2.38 Å
F ×2; neighbours 1 Sn at 1.96 Å, 1 Eu at 2.33 Å
F ×2; neighbours 1 Sn at 1.95 Å, 1 Eu at 2.40 Å
Volume 137.9 Å³ per formula unit, formation energy -3.348 eV/atom

DyH5P2O10
Space group P1 (No. 1), 36 atoms in the conventional cell
Cell: a = 6.402 Å, b = 6.892 Å, c = 9.648 Å, α = 82.50 °, β = 83.82 °, γ = 88.62 °
Dy ×1; neighbours 8 O at 2.25–2.54 Å
Dy ×1; neighbours 8 O at 2.25–2.54 Å
P ×1; neighbours 4 O at 1.49–1.60 Å
P ×1; neighbours 4 O at 1.49–1.60 Å
P ×1; neighbours 4 O at 1.50–1.60 Å
P ×1; neighbours 4 O at 1.50–1.60 Å
H ×1; neighbours 1 O at 0.97 Å
H ×1; neighbours 1 O at 0.97 Å
H ×1; neighbours 1 O at 0.98 Å
H ×1; neighbours 1 O at 0.98 Å
H ×1; neighbours 1 O at 0.99 Å
H ×1; neighbours 1 O at 0.99 Å
H ×1; neighbours 1 O at 0.97 Å
H ×1; neighbours 1 O at 0.97 Å
H ×1; neighbours 1 O at 0.96 Å
H ×1; neighbours 1 O at 0.96 Å
O ×1; neighbours 2 P at 1.60 Å
O ×1; neighbours 2 P at 1.60 Å
O ×1; neighbours 1 H at 0.99 Å, 1 P at 1.56 Å
O ×1; neighbours 1 H at 0.99 Å, 1 P at 1.56 Å
O ×1; neighbours 1 P at 1.52 Å, 2 Dy at 2.25–2.54 Å
O ×1; neighbours 1 P at 1.52 Å, 2 Dy at 2.25–2.54 Å
O ×1; neighbours 2 H at 0.97 Å, 1 Dy at 2.44 Å
O ×1; neighbours 2 H at 0.97 Å, 1 Dy at 2.44 Å
O ×1; neighbours 1 P at 1.53 Å, 2 Dy at 2.29–2.45 Å
O ×1; neighbours 1 P at 1.53 Å, 2 Dy at 2.29–2.45 Å
O ×1; neighbours 1 P at 1.50 Å, 1 Dy at 2.30 Å
O ×1; neighbours 1 P at 1.50 Å, 1 Dy at 2.30 Å
O ×1; neighbours 1 P at 1.49 Å, 1 Dy at 2.27 Å
O ×1; neighbours 1 P at 1.49 Å, 1 Dy at 2.27 Å
O ×1; neighbours 1 P at 1.50 Å
O ×1; neighbours 1 P at 1.50 Å
O ×1; neighbours 2 H at 0.96 Å, 1 Dy at 2.37 Å
O ×1; neighbours 2 H at 0.96 Å, 1 Dy at 2.37 Å
O ×1; neighbours 1 O at 1.21 Å
O ×1; neighbours 1 O at 1.21 Å
Volume 209.8 Å³ per formula unit, formation energy -2.069 eV/atom

Sr2Cu2ErBi2O8
Space group C2/m (No. 12), 30 atoms in the conventional cell
Cell: a = 29.930 Å, b = 3.793 Å, c = 3.794 Å, β = 94.72 °
Sr ×4; neighbours 9 O at 2.57–2.78 Å
Er ×2; neighbours 8 O at 2.38 Å
Cu ×4; neighbours 5 O at 1.90–2.44 Å
Bi ×4; neighbours 3 O at 2.09–2.24 Å
O ×4; neighbours 2 Cu at 1.90 Å, 2 Er at 2.38 Å, 2 Sr at 2.71 Å
O ×4; neighbours 2 Cu at 1.90 Å, 2 Er at 2.38 Å, 2 Sr at 2.72 Å
O ×4; neighbours 2 Bi at 2.24 Å, 1 Sr at 2.57 Å
O ×4; neighbours 1 Bi at 2.09 Å, 1 Cu at 2.44 Å, 4 Sr at 2.72–2.78 Å
Volume 214.6 Å³ per formula unit, formation energy -2.034 eV/atom

SrEuHfSbO6
Space group F-43m (No. 216), 40 atoms in the conventional cell
Cell: a = 8.261 Å
Sr ×4; neighbours 12 O at 2.92 Å
Eu ×4; neighbours 12 O at 2.92 Å
Hf ×4; neighbours 6 O at 2.05 Å
Sb ×4; neighbours 6 O at 2.08 Å
O ×24; neighbours 1 Hf at 2.05 Å, 1 Sb at 2.08 Å, 2 Sr at 2.92 Å, 2 Eu at 2.92 Å
Volume 141.0 Å³ per formula unit, formation energy -2.833 eV/atom
Same arrangement of atoms: KMgCeWO6, NaDySnWO6, BaInZrSbO6, KCeVWO6